# CeNi2Cu2Al polymorphs (computed, ±4 kJ/mol)

1) Amm2, 91.5 Å³ per formula unit, energy above the lowest 37.9 kJ/mol
   Ce: 7 Cu at 2.96–3.25 Å, 3 Al at 2.97–3.01 Å, 8 Ni at 3.21–3.29 Å, 2 Ce at 3.91 Å
   Al: 4 Ni at 2.45 Å, 5 Cu at 2.51–3.07 Å, 3 Ce at 2.97–3.01 Å
   Cu: 2 Cu at 2.46 Å, 4 Ni at 2.46 Å, 3 Ce at 2.96–3.02 Å, 3 Al at 2.97–3.07 Å
   Cu: 2 Cu at 2.46 Å, 2 Al at 2.51 Å, 4 Ni at 2.60 Å, 4 Ce at 3.25 Å
   Ni: 2 Al at 2.45 Å, 4 Cu at 2.46–2.60 Å, 2 Ni at 2.58–2.62 Å, 4 Ce at 3.21–3.29 Å

2) Cmmm, 91.1 Å³ per formula unit, energy above the lowest 0.0 kJ/mol
   Ce: 6 Ni at 2.92 Å, 8 Cu at 3.24 Å, 4 Al at 3.29 Å, 6 Ce at 4.09–5.03 Å
   Al: 4 Ni at 2.48 Å, 4 Cu at 2.52 Å, 4 Ce at 3.29 Å
   Cu: 2 Al at 2.52 Å, 4 Ni at 2.53 Å, 2 Cu at 2.58 Å, 4 Ce at 3.24 Å
   Ni: 2 Al at 2.48 Å, 4 Cu at 2.53 Å, 3 Ni at 2.80–2.99 Å, 3 Ce at 2.92 Å


# CeNi2Sn2 polymorphs (±3 kJ/mol)

1) P4/nmm, 96.7 Å³ per formula unit, relative energy 0.0 kJ/mol; a = 4.390 Å, c = 10.038 Å; origin choice 2
   Ce (0.750, 0.750, 0.239): 9 Ni at 3.25–3.90 Å, 9 Sn at 3.31–3.67 Å, 4 Ce at 4.39 Å
   Ni (0.750, 0.250, 0.000): 4 Sn at 2.53 Å, 4 Ce at 3.25 Å
   Ni (0.750, 0.750, 0.628): 5 Sn at 2.47–2.54 Å, 5 Ce at 3.38–3.90 Å
   Sn (0.750, 0.250, 0.500): 4 Ni at 2.54 Å, 4 Sn at 3.10 Å, 4 Ce at 3.41 Å
   Sn (0.750, 0.750, 0.874): 5 Ni at 2.47–2.53 Å, 5 Ce at 3.31–3.67 Å

2) I4/mmm, 100.0 Å³ per formula unit, relative energy 24.8 kJ/mol; a = 4.400 Å, c = 10.336 Å
   Ce (0.500, 0.500, 0.500): 8 Ni at 3.39 Å, 10 Sn at 3.42–3.76 Å, 4 Ce at 4.40 Å
   Ni (0.000, 0.500, 0.750): 4 Sn at 2.49 Å, 4 Ce at 3.39 Å
   Sn (0.000, 0.000, 0.636): 4 Ni at 2.49 Å, 1 Sn at 2.82 Å, 5 Ce at 3.42–3.76 Å


# CeNi4Al polymorphs (±0.9 kcal/mol)

1) P-6m2, 87.6 Å³ per formula unit, relative energy 9.5 kcal/mol; a = 5.112 Å, c = 3.872 Å
   Ce (0.000, 0.000, 0.000): 15 Ni at 2.95–3.21 Å, 3 Al at 2.95 Å, 2 Ce at 3.87 Å
   Al (0.333, 0.667, 0.000): 9 Ni at 2.45–2.95 Å, 3 Ce at 2.95 Å
   Ni (0.667, 0.333, 0.000): 6 Ni at 2.42 Å, 3 Al at 2.95 Å, 3 Ce at 2.95 Å
   Ni (0.996, 0.498, 0.500): 6 Ni at 2.42–2.59 Å, 2 Al at 2.45 Å, 4 Ce at 3.21 Å
2) Cmmm, 85.9 Å³ per formula unit, relative energy 0.0 kcal/mol; a = 5.046 Å, b = 8.385 Å, c = 4.063 Å
   Ce (0.000, 0.000, 0.500): 14 Ni at 2.77–3.18 Å, 4 Al at 3.24 Å, 8 Ce at 4.06–5.05 Å
   Al (0.500, 0.000, 0.000): 8 Ni at 2.45–2.48 Å, 4 Ce at 3.24 Å
   Ni (0.500, 0.831, 0.500): 2 Al at 2.48 Å, 7 Ni at 2.49–2.86 Å, 3 Ce at 2.77–2.89 Å
   Ni (0.250, 0.750, 0.000): 2 Al at 2.45 Å, 6 Ni at 2.49–2.52 Å, 4 Ce at 3.18 Å


# CeNiGa polymorphs (±1.9 kJ/mol)

A) Pnma, 55.8 Å³ per formula unit, relative energy 3.4 kJ/mol
   Ce: 6 Ni at 2.90–3.66 Å, 7 Ga at 3.08–3.96 Å, 8 Ce at 3.29–4.88 Å
   Ga: 4 Ni at 2.44–2.57 Å, 7 Ce at 3.08–3.96 Å
   Ni: 4 Ga at 2.44–2.57 Å, 6 Ce at 2.90–3.66 Å
B) P-62m, 55.3 Å³ per formula unit, relative energy 0.0 kJ/mol
   Ce: 6 Ni at 2.88–4.03 Å, 6 Ga at 3.11–3.22 Å, 8 Ce at 3.61–5.06 Å
   Ga: 4 Ni at 2.57–2.72 Å, 2 Ga at 2.84 Å, 6 Ce at 3.11–3.22 Å
   Ni: 3 Ga at 2.72 Å, 6 Ce at 2.88 Å
   Ni: 6 Ga at 2.57 Å, 6 Ce at 2.92–4.03 Å